Relaxed crystal structures (computed, machine-learned potential, ±0.05 eV/atom)

### PdLuO3
Space group R3 (No. 146), 15 atoms in the conventional cell
Cell: a = 5.225 Å, c = 7.898 Å
Lu ×3 at 0.3333 0.6667 0.5725
Pd ×3 at 0.3333 0.6667 0.1804
O ×9 at 0.6109 0.0179 0.0269
Volume 62.3 Å³ per formula unit, formation energy −1.846 eV/atom
Same arrangement of atoms: LuReO3, YMoO3, LuRhO3, ErIrO3

### Ba2LuUO6
Space group Fm-3m (No. 225), 40 atoms in the conventional cell
Cell: a = 8.636 Å
Ba ×8 at 0.7500 0.7500 0.2500
Lu ×4 at 0.5000 0.5000 0.5000
U ×4 at 0.5000 0.0000 0.5000
O ×24 at 0.2470 0.5000 0.5000
Volume 161.0 Å³ per formula unit, formation energy −3.620 eV/atom
Same arrangement of atoms: Ba2HoMoO6, Rb2AgInF6, Cs2LiTlF6, Cs2TbAuCl6

### ReC6N9
Space group P-1 (No. 2), 32 atoms in the conventional cell
Cell: a = 6.710 Å, b = 7.694 Å, c = 10.204 Å, α = 84.09 °, β = 75.67 °, γ = 64.40 °
Re ×2 at 0.2983 0.4036 0.7499
C ×2 at 0.5025 0.7031 0.7221
C ×2 at 0.2035 0.2971 0.2198
C ×2 at 0.0116 0.7892 0.0875
C ×2 at 0.6270 0.2801 0.9419
C ×2 at 0.9084 0.7185 0.4434
C ×2 at 0.7992 0.2121 0.5853
N ×2 at 0.5998 0.8030 0.7515
N ×2 at 0.4112 0.6170 0.6945
N ×2 at 0.0267 0.3834 0.1928
N ×2 at 0.1880 0.8122 0.0155
N ×2 at 0.0020 0.8102 0.4870
N ×2 at 0.8509 0.7717 0.1508
N ×2 at 0.4555 0.3627 0.9077
N ×2 at 0.8187 0.6365 0.4083
N ×2 at 0.6214 0.2290 0.6489
Volume 230.1 Å³ per formula unit, formation energy 0.573 eV/atom

### LiTiCPO7
Space group P2_1/m (No. 11), 22 atoms in the conventional cell
Cell: a = 5.074 Å, b = 6.304 Å, c = 8.324 Å, β = 97.25 °
Li ×2 at 0.1653 0.2500 0.0986
Ti ×2 at 0.2202 0.7500 0.3196
P ×2 at 0.2398 0.2500 0.4189
C ×2 at 0.3828 0.7500 0.0570
O ×2 at 0.1255 0.7500 0.0775
O ×2 at 0.5356 0.2500 0.0751
O ×2 at 0.5292 0.7500 0.1969
O ×4 at 0.1885 0.0593 0.3053
O ×2 at 0.9367 0.7500 0.4481
O ×2 at 0.5310 0.2500 0.4954
Volume 132.1 Å³ per formula unit, formation energy −2.442 eV/atom

### Hf5N5O2
Space group Cm (No. 8), 24 atoms in the conventional cell
Cell: a = 10.322 Å, b = 3.064 Å, c = 9.107 Å, β = 106.09 °
Hf ×2 at 0.3891 0.5000 0.0796
Hf ×2 at 0.3029 0.0000 0.7026
Hf ×2 at 0.1956 0.5000 0.3007
Hf ×2 at 0.1104 0.0000 0.9176
Hf ×2 at 0.0115 0.0000 0.4939
N ×2 at 0.4878 0.0000 0.9811
N ×2 at 0.2599 0.0000 0.1446
N ×2 at 0.2322 0.5000 0.8489
N ×2 at 0.1636 0.5000 0.5529
N ×2 at 0.0463 0.0000 0.2830
O ×2 at 0.4542 0.5000 0.7045
O ×2 at 0.3481 0.0000 0.4488
Volume 138.4 Å³ per formula unit, formation energy −2.247 eV/atom

### MgSn5
Space group Amm2 (No. 38), 12 atoms in the conventional cell
Cell: a = 5.402 Å, b = 3.322 Å, c = 16.901 Å
Mg ×2 at 0.0000 0.5000 0.7193
Sn ×2 at 0.5000 0.5000 0.5017
Sn ×2 at 0.5000 0.0000 0.6734
Sn ×2 at 0.5000 0.5000 0.8354
Sn ×2 at 0.0000 0.0000 0.8812
Sn ×2 at 0.0000 0.0000 0.5575
Volume 151.7 Å³ per formula unit, formation energy 0.032 eV/atom

### K2PbSi3O10
Space group P2_1/c (No. 14), 64 atoms in the conventional cell
Cell: a = 6.531 Å, b = 11.582 Å, c = 13.039 Å, β = 106.21 °
K ×4 at 0.6851 0.5586 0.4089
K ×4 at 0.1796 0.1137 0.3825
Si ×4 at 0.3354 0.9695 0.6556
Si ×4 at 0.9083 0.8113 0.3338
Si ×4 at 0.2973 0.7606 0.5093
Pb ×4 at 0.3725 0.7910 0.2703
O ×4 at 0.2759 0.8852 0.7410
O ×4 at 0.3426 0.6716 0.6071
O ×4 at 0.4547 0.7421 0.4353
O ×4 at 0.0469 0.7430 0.4409
O ×4 at 0.0471 0.8296 0.2509
O ×4 at 0.5642 0.4695 0.1995
O ×4 at 0.6943 0.7402 0.2798
O ×4 at 0.8541 0.9351 0.3815
O ×4 at 0.3314 0.8956 0.5488
O ×4 at 0.9043 0.4824 0.6392
Volume 236.8 Å³ per formula unit, formation energy −2.259 eV/atom

### Na6Bi2B4PO16
Space group R-3 (No. 148), 174 atoms in the conventional cell
Cell: a = 9.952 Å, c = 24.855 Å
Na ×18 at 0.1869 0.7937 0.9757
Na ×18 at 0.5339 0.4708 0.8954
Bi ×3 at 0.0000 0.0000 0.0000
Bi ×9 at 0.8333 0.1667 0.1667
B ×18 at 0.1195 0.8710 0.0962
B ×6 at 0.6667 0.3333 0.1171
P ×6 at 0.6667 0.3333 0.9608
O ×18 at 0.5914 0.1650 0.9813
O ×6 at 0.6667 0.3333 0.8985
O ×18 at 0.2461 0.2584 0.8977
O ×18 at 0.9497 0.1712 0.9516
O ×18 at 0.0627 0.7765 0.1419
O ×18 at 0.6880 0.2067 0.1161
Volume 355.3 Å³ per formula unit, formation energy −2.122 eV/atom


Relaxed crystal structures (±0.05 eV per atom)

LiMnF4
Space group P2_1/c (No. 14), 24 atoms in the conventional cell
Cell: a = 7.360 Å, b = 4.796 Å, c = 7.423 Å, β = 102.99 °
Li ×4 at 0.1409 0.7599 0.8533; neighbours 5 F at 1.89–2.30 Å
Mn ×4 at 0.3172 0.2507 0.6850; neighbours 6 F at 1.79–2.06 Å
F ×4 at 0.0960 0.4324 0.6968; neighbours 1 Mn at 1.87 Å, 2 Li at 1.89–1.94 Å
F ×4 at 0.1930 0.9468 0.5840; neighbours 1 Mn at 1.79 Å, 2 Li at 1.94–2.30 Å
F ×4 at 0.3096 0.0719 0.9353; neighbours 1 Li at 1.95 Å, 2 Mn at 2.03–2.06 Å
F ×4 at 0.4469 0.5611 0.8054; neighbours 2 Mn at 1.88–1.95 Å
Volume 63.8 Å³ per formula unit, formation energy -17.34 eV per formula unit

Sm9Ga4
Space group I4/m (No. 87), 26 atoms in the conventional cell
Cell: a = 11.775 Å, c = 5.016 Å
Sm ×2 at 0.0000 0.0000 0.5000; neighbours 4 Ga at 3.04 Å, 12 Sm at 3.55–4.58 Å
Sm ×8 at 0.1001 0.6244 0.5000; neighbours 4 Ga at 2.99–3.49 Å, 11 Sm at 3.36–4.89 Å
Sm ×8 at 0.8942 0.1854 0.0000; neighbours 5 Ga at 3.05–3.62 Å, 11 Sm at 3.36–4.89 Å
Ga ×8 at 0.7335 0.3896 0.0000; neighbours 10 Sm at 2.99–3.62 Å
Volume 347.7 Å³ per formula unit, formation energy -5.99 eV per formula unit